# LiMnPO4F polymorphs (calculated, ±1.2 kcal/mol)

A) P-1, 84.4 Å³ per formula unit, relative energy 0.6 kcal/mol; a = 5.109 Å, b = 5.222 Å, c = 7.179 Å, α = 109.8 °, β = 103.2 °, γ = 99.8 °
   Li: 1 F at 1.86 Å, 4 O at 2.00–2.20 Å
   Mn: 4 O at 1.87–2.11 Å, 2 F at 1.92–2.11 Å
   P: 4 O at 1.52–1.55 Å
   O: 1 P at 1.52–1.55 Å, 1 Mn at 1.87–2.11 Å, 0 to 2 Li at 2.00–2.20 Å
   F: 1 Li at 1.86 Å, 2 Mn at 1.92–2.11 Å

B) P-1, 85.7 Å³ per formula unit, relative energy 0.0 kcal/mol; a = 5.080 Å, b = 5.241 Å, c = 7.208 Å, α = 107.0 °, β = 105.7 °, γ = 98.2 °
   Li: 1 F at 1.80 Å, 4 O at 1.97–2.42 Å
   Mn: 4 O at 1.89–1.95 Å, 2 F at 2.05 Å
   P: 4 O at 1.52–1.55 Å
   O: 1 P at 1.52–1.55 Å, 1 Mn at 1.89–1.95 Å, 1 Li at 1.97–2.42 Å
   F: 1 Li at 1.80 Å, 2 Mn at 2.05 Å

C) P-1, 84.9 Å³ per formula unit, relative energy 0.4 kcal/mol; a = 5.072 Å, b = 5.212 Å, c = 7.215 Å, α = 108.6 °, β = 104.5 °, γ = 98.1 °
   Li: 1 F at 1.81 Å, 4 O at 1.99–2.24 Å
   Mn: 4 O at 1.89–1.97 Å, 2 F at 2.04–2.06 Å
   P: 4 O at 1.51–1.55 Å
   O: 1 P at 1.51–1.55 Å, 1 Mn at 1.89–1.97 Å, 0 to 2 Li at 1.99–2.24 Å
   F: 1 Li at 1.81 Å, 2 Mn at 2.04–2.06 Å

D) P1, 88.4 Å³ per formula unit, relative energy 12.5 kcal/mol; a = 6.293 Å, b = 10.473 Å, c = 10.750 Å, α = 88.4 °, β = 87.7 °, γ = 88.2 °
   Li: 3 to 4 O at 1.82–2.33 Å, 0 to 2 F at 1.87–2.28 Å
   Mn: 2 F at 1.84–2.26 Å, 4 O at 1.82–2.30 Å
   P: 4 O at 1.45–1.60 Å
   O: 1 P at 1.45–1.60 Å, 0 to 2 Mn at 1.82–2.30 Å, 0 to 2 Li at 1.82–2.33 Å
   F: 0 to 2 Li at 1.87–2.28 Å, 2 Mn at 1.84–2.26 Å

E) Cc, 83.1 Å³ per formula unit, relative energy 4.9 kcal/mol; a = 12.931 Å, b = 6.093 Å, c = 9.746 Å, β = 120.1 °
   Li: 4 O at 1.89–2.32 Å, 1 F at 1.94–1.97 Å
   Mn: 4 O at 1.88–2.27 Å, 2 F at 1.89–2.20 Å
   P: 4 O at 1.48–1.57 Å
   O: 1 P at 1.48–1.57 Å, 0 to 2 Mn at 1.88–2.27 Å, 0 to 2 Li at 1.89–2.32 Å
   F: 2 Mn at 1.89–2.20 Å, 1 Li at 1.94–1.97 Å

F) Pna2_1, 101.7 Å³ per formula unit, relative energy 10.9 kcal/mol; a = 12.440 Å, b = 6.171 Å, c = 10.596 Å
   Li: 0 to 2 F at 1.87–1.96 Å, 2 to 4 O at 1.92–2.26 Å
   Mn: 4 O at 1.87–2.10 Å, 2 F at 1.93–2.11 Å
   P: 4 O at 1.51–1.56 Å
   O: 1 P at 1.51–1.56 Å, 1 Mn at 1.87–2.10 Å, 0 to 2 Li at 1.92–2.26 Å
   F: 1 Li at 1.87–1.96 Å, 2 Mn at 1.93–2.11 Å

G) P1, 87.4 Å³ per formula unit, relative energy 7.6 kcal/mol; a = 4.976 Å, b = 12.635 Å, c = 12.774 Å, α = 60.5 °, β = 89.5 °, γ = 89.7 °
   Li: 3 to 4 O at 1.90–2.44 Å, 1 to 2 F at 1.88–2.24 Å
   Mn: 2 F at 1.83–2.42 Å, 4 O at 1.85–2.42 Å
   P: 4 O at 1.50–1.58 Å
   O: 1 P at 1.50–1.58 Å, 1 Mn at 1.85–2.42 Å, 0 to 2 Li at 1.90–2.44 Å
   F: 2 Mn at 1.83–2.42 Å, 0 to 2 Li at 1.88–2.24 Å

---

# Relaxed crystal structures (±5 kJ/mol per atom)

LiMn6O4F8
Space group P1 (No. 1), 19 atoms in the conventional cell
Cell: a = 5.156 Å, b = 5.796 Å, c = 7.890 Å, α = 83.71 °, β = 81.83 °, γ = 82.22 °
Li ×1 at 0.0260 0.6294 0.7227; neighbours 4 F at 1.87–2.09 Å, 1 O at 1.89 Å
Mn ×1 at 0.5433 0.5404 0.9989; neighbours 2 O at 1.84–1.89 Å, 4 F at 1.90–2.36 Å
Mn ×1 at 0.5447 0.1557 0.3074; neighbours 3 O at 1.79–2.11 Å, 2 F at 1.99–2.01 Å
Mn ×1 at 0.4880 0.8321 0.6694; neighbours 2 O at 1.83–1.88 Å, 4 F at 1.95–2.21 Å
Mn ×1 at 0.9489 0.6278 0.2945; neighbours 2 O at 2.00–2.05 Å, 3 F at 2.09–2.24 Å
Mn ×1 at 0.9402 0.1816 0.6130; neighbours 1 O at 2.00 Å, 5 F at 2.11–2.30 Å
Mn ×1 at 0.0195 0.1306 0.0371; neighbours 2 O at 2.00–2.27 Å, 3 F at 2.05–2.17 Å
O ×1 at 0.7854 0.9435 0.2058; neighbours 3 Mn at 1.79–2.00 Å
O ×1 at 0.7566 0.4207 0.1722; neighbours 4 Mn at 1.89–2.27 Å
O ×1 at 0.6396 0.0701 0.5244; neighbours 3 Mn at 1.84–2.00 Å
O ×1 at 0.3439 0.6074 0.8201; neighbours 2 Mn at 1.83 Å, 1 Li at 1.89 Å
F ×1 at 0.7908 0.5686 0.5516; neighbours 1 Li at 2.03 Å, 3 Mn at 2.09–2.29 Å
F ×1 at 0.8172 0.3630 0.8494; neighbours 3 Mn at 1.96–2.21 Å, 1 Li at 2.09 Å
F ×1 at 0.7526 0.8363 0.8248; neighbours 1 Li at 1.87 Å, 2 Mn at 1.96–2.36 Å
F ×1 at 0.1962 0.8441 0.5348; neighbours 2 Mn at 1.95–2.30 Å, 1 Li at 2.01 Å
F ×1 at 0.3586 0.2321 0.0970; neighbours 3 Mn at 2.01–2.16 Å
F ×1 at 0.2083 0.3284 0.4100; neighbours 3 Mn at 1.99–2.24 Å
F ×1 at 0.2136 0.0858 0.7905; neighbours 3 Mn at 2.08–2.11 Å
F ×1 at 0.2932 0.7274 0.1430; neighbours 2 Mn at 1.90–2.11 Å
Volume 230.2 Å³ per formula unit, formation energy -4604 kJ/mol

---

Ni4Te3N2
Space group Pnma (No. 62), 36 atoms in the conventional cell
Cell: a = 6.186 Å, b = 10.504 Å, c = 8.898 Å
Ni ×4 at 0.4711 0.2500 0.8503; neighbours 2 N at 1.90 Å, 2 Te at 2.53 Å
Ni ×4 at 0.7954 0.2500 0.4144; neighbours 2 N at 1.83 Å, 2 Te at 2.47–2.59 Å
Ni ×8 at 0.6960 0.4595 0.0665; neighbours 2 N at 1.91–1.93 Å, 4 Te at 2.59–2.67 Å
Te ×4 at 0.8853 0.2500 0.1436; neighbours 4 Ni at 2.47–2.59 Å
Te ×8 at 0.5592 0.5596 0.3221; neighbours 4 Ni at 2.53–2.67 Å
N ×8 at 0.5635 0.6175 0.0058; neighbours 4 Ni at 1.83–1.93 Å
Volume 144.6 Å³ per formula unit, formation energy 157 kJ/mol

---

Mg6HfSbO8
Space group P4/mmm (No. 123), 16 atoms in the conventional cell
Cell: a = 4.274 Å, c = 10.458 Å
Hf ×1 at 0.5000 0.5000 0.5000; neighbours 6 O at 2.06–2.14 Å
Mg ×1 at 0.0000 0.0000 0.0000; neighbours 6 O at 2.14–2.18 Å
Mg ×1 at 0.0000 0.0000 0.5000; neighbours 4 O at 2.14 Å
Mg ×4 at 0.5000 0.0000 0.2254; neighbours 5 O at 2.14–2.36 Å
Sb ×1 at 0.5000 0.5000 0.0000; neighbours 4 O at 2.14 Å
O ×2 at 0.5000 0.5000 0.3029; neighbours 1 Hf at 2.06 Å, 4 Mg at 2.29 Å
O ×2 at 0.0000 0.0000 0.2081; neighbours 5 Mg at 2.14–2.18 Å
O ×2 at 0.5000 0.0000 0.0000; neighbours 2 Sb at 2.14 Å, 4 Mg at 2.14–2.36 Å
O ×2 at 0.5000 0.0000 0.5000; neighbours 2 Hf at 2.14 Å, 2 Mg at 2.14 Å
Volume 191.0 Å³ per formula unit, formation energy -3713 kJ/mol

---

Eu2Au6Al3
Space group R-3c (No. 167), 66 atoms in the conventional cell
Cell: a = 8.345 Å, c = 21.656 Å
Eu ×12 at 0.3333 0.6667 0.5777; neighbours 12 Au at 3.21–3.59 Å, 6 Al at 3.50–3.85 Å, 4 Eu at 3.85–4.82 Å
Al ×18 at 0.5287 0.6667 0.4167; neighbours 6 Au at 2.56–2.75 Å, 2 Al at 2.82 Å, 4 Eu at 3.50–3.85 Å
Au ×36 at 0.6872 0.6480 0.5154; neighbours 3 Al at 2.56–2.75 Å, 4 Au at 2.87–2.96 Å, 4 Eu at 3.21–3.59 Å
Volume 217.7 Å³ per formula unit, formation energy -675 kJ/mol

---

Ca3LaMn4O12
Space group Pm (No. 6), 20 atoms in the conventional cell
Cell: a = 5.320 Å, b = 7.527 Å, c = 5.326 Å, β = 90.13 °
Ca ×1 at 0.4935 0.0000 0.5300; neighbours 12 O at 2.33–3.07 Å
Ca ×1 at 0.0063 0.0000 0.0351; neighbours 10 O at 2.34–3.01 Å
Ca ×1 at 0.5060 0.5000 0.4670; neighbours 12 O at 2.35–3.14 Å
La ×1 at 0.9965 0.5000 0.9768; neighbours 12 O at 2.41–3.09 Å
Mn ×2 at 0.9998 0.7548 0.5002; neighbours 6 O at 1.88–1.95 Å
Mn ×2 at 0.5000 0.2448 0.9992; neighbours 6 O at 1.88–1.94 Å
O ×2 at 0.2126 0.7829 0.7863; neighbours 2 Mn at 1.91 Å, 3 Ca at 2.37–3.14 Å, 1 La at 2.63 Å
O ×2 at 0.2815 0.2138 0.2812; neighbours 2 Mn at 1.92 Å, 3 Ca at 2.37–2.65 Å, 1 La at 3.09 Å
O ×2 at 0.7807 0.2766 0.2190; neighbours 2 Mn at 1.91 Å, 1 La at 2.41 Å, 3 Ca at 2.59–3.07 Å
O ×2 at 0.7175 0.7117 0.7172; neighbours 2 Mn at 1.92 Å, 2 Ca at 2.36–2.67 Å, 1 La at 2.58 Å
O ×1 at 0.5693 0.0000 0.9784; neighbours 2 Mn at 1.88 Å, 4 Ca at 2.34–3.01 Å
O ×1 at 0.9303 0.0000 0.4927; neighbours 2 Mn at 1.88 Å, 4 Ca at 2.33–3.00 Å
O ×1 at 0.4481 0.5000 0.0147; neighbours 2 Mn at 1.94 Å, 2 La at 2.41–2.92 Å, 2 Ca at 2.43–2.93 Å
O ×1 at 0.0658 0.5000 0.4989; neighbours 2 Mn at 1.95 Å, 2 Ca at 2.35–2.98 Å, 2 La at 2.57–2.80 Å
Volume 213.2 Å³ per formula unit, formation energy -5155 kJ/mol

---

Li5V3P8O29
Space group Cc (No. 9), 180 atoms in the conventional cell
Cell: a = 16.466 Å, b = 9.601 Å, c = 14.053 Å, β = 92.41 °
Li ×4 at 0.4561 0.7698 0.9434; neighbours 4 O at 1.88–1.99 Å
Li ×4 at 0.3950 0.7155 0.4371; neighbours 4 O at 1.94–2.17 Å
Li ×4 at 0.1746 0.9182 0.9543; neighbours 4 O at 1.90–2.17 Å
Li ×4 at 0.5673 0.7957 0.5441; neighbours 4 O at 1.92–2.14 Å
Li ×4 at 0.5032 0.5170 0.0038; neighbours 5 O at 2.08–2.32 Å
V ×4 at 0.2798 0.2675 0.7524; neighbours 6 O at 1.75–1.96 Å
V ×4 at 0.7225 0.7356 0.2356; neighbours 6 O at 1.78–2.02 Å
V ×4 at 0.4979 0.9201 0.7645; neighbours 6 O at 1.81–1.99 Å
P ×4 at 0.4542 0.7822 0.1618; neighbours 4 O at 1.48–1.59 Å
P ×4 at 0.3870 0.6753 0.6501; neighbours 4 O at 1.48–1.59 Å
P ×4 at 0.3292 0.9825 0.8672; neighbours 4 O at 1.48–1.58 Å
P ×4 at 0.8553 0.9503 0.3298; neighbours 4 O at 1.48–1.61 Å
P ×4 at 0.1496 0.9449 0.1592; neighbours 4 O at 1.49–1.59 Å
P ×4 at 0.6113 0.6749 0.8447; neighbours 4 O at 1.48–1.61 Å
P ×4 at 0.6549 0.9754 0.6400; neighbours 4 O at 1.47–1.61 Å
P ×4 at 0.5546 0.7791 0.3379; neighbours 4 O at 1.49–1.59 Å
O ×4 at 0.5112 0.7419 0.4253; neighbours 1 P at 1.49 Å, 2 Li at 1.94 Å
O ×4 at 0.4384 0.7944 0.6959; neighbours 1 P at 1.55 Å, 1 V at 1.81 Å
O ×4 at 0.4171 0.5918 0.9039; neighbours 1 P at 1.48 Å, 2 Li at 1.90–2.08 Å
O ×4 at 0.3662 0.7299 0.1798; neighbours 1 P at 1.56 Å, 1 V at 1.79 Å
O ×4 at 0.4549 0.9378 0.1742; neighbours 1 P at 1.50 Å, 1 V at 1.97 Å
O ×4 at 0.4153 0.9213 0.8641; neighbours 1 P at 1.54 Å, 1 Li at 1.94 Å, 1 V at 1.99 Å
O ×4 at 0.3376 0.8629 0.3388; neighbours 1 P at 1.54 Å, 1 V at 1.96 Å, 1 Li at 2.17 Å
O ×4 at 0.2992 0.7235 0.6400; neighbours 1 P at 1.52 Å, 1 V at 1.92 Å
O ×4 at 0.2886 0.9579 0.9576; neighbours 1 P at 1.48 Å, 1 Li at 1.92 Å
O ×4 at 0.2322 0.8690 0.1813; neighbours 1 P at 1.56 Å, 1 V at 1.81 Å
O ×4 at 0.2775 0.9094 0.7841; neighbours 1 P at 1.58 Å, 1 V at 1.78 Å
O ×4 at 0.8944 0.9462 0.2266; neighbours 2 P at 1.59–1.61 Å
O ×4 at 0.4206 0.3735 0.0599; neighbours 1 P at 1.48 Å, 2 Li at 1.96–2.11 Å
O ×4 at 0.8332 0.8951 0.8424; neighbours 1 P at 1.54 Å, 1 V at 1.95 Å, 1 Li at 1.95 Å
O ×4 at 0.1618 0.9007 0.6563; neighbours 1 P at 1.50 Å, 1 V at 1.96 Å
O ×4 at 0.1065 0.9272 0.4229; neighbours 1 P at 1.48 Å, 2 Li at 1.90–2.15 Å
O ×4 at 0.7790 0.8618 0.3212; neighbours 1 P at 1.52 Å, 1 V at 1.92 Å
O ×4 at 0.7351 0.9078 0.6904; neighbours 1 P at 1.61 Å, 1 V at 1.75 Å
O ×4 at 0.6930 0.7487 0.8349; neighbours 1 P at 1.53 Å, 1 V at 1.89 Å
O ×4 at 0.6103 0.6132 0.5702; neighbours 1 P at 1.49 Å, 3 Li at 1.92–2.32 Å
O ×4 at 0.0950 0.0938 0.7457; neighbours 2 P at 1.59–1.61 Å
O ×4 at 0.6398 0.7197 0.3375; neighbours 1 P at 1.51 Å, 1 V at 2.02 Å, 1 Li at 2.17 Å
O ×4 at 0.6554 0.8756 0.1782; neighbours 1 P at 1.53 Å, 1 V at 1.90 Å
O ×4 at 0.6542 0.0492 0.0364; neighbours 1 P at 1.47 Å, 1 Li at 2.07 Å
O ×4 at 0.5857 0.8897 0.6811; neighbours 1 P at 1.54 Å, 1 V at 1.92 Å, 1 Li at 2.14 Å
O ×4 at 0.5438 0.7834 0.8504; neighbours 1 P at 1.53 Å, 1 V at 1.92 Å, 1 Li at 1.99 Å
O ×4 at 0.5061 0.7146 0.2480; neighbours 2 P at 1.59 Å
O ×4 at 0.4815 0.7236 0.0714; neighbours 1 P at 1.48 Å, 2 Li at 1.88–2.23 Å
O ×4 at 0.5540 0.9384 0.3238; neighbours 1 P at 1.54 Å, 1 V at 1.83 Å
Volume 554.9 Å³ per formula unit, formation energy -10773 kJ/mol

---

# MgMn6O8F4 polymorphs (±3 kcal/mol)

1) P1, 206.3 Å³ per formula unit, relative energy 0.9 kcal/mol
   Mg: 5 O at 1.95–2.17 Å, 1 F at 1.95 Å
   Mn: 3 to 5 O at 1.80–2.06 Å, 0 to 3 F at 1.92–2.44 Å
   O: 2 to 3 Mn at 1.80–2.06 Å, 0 to 1 Mg at 1.95–2.17 Å
   F: 2 to 3 Mn at 1.92–2.44 Å, 0 to 1 Mg at 1.95 Å

2) P1, 207.4 Å³ per formula unit, relative energy 25.1 kcal/mol
   Mg: 3 F at 1.94–2.00 Å, 3 O at 1.98–2.03 Å
   Mn: 3 to 4 O at 1.83–2.14 Å, 1 to 3 F at 1.96–2.46 Å
   O: 2 to 3 Mn at 1.83–2.14 Å, 0 to 1 Mg at 1.98–2.03 Å
   F: 2 to 3 Mn at 1.96–2.46 Å, 0 to 1 Mg at 1.94–2.00 Å

3) P-1, 209.0 Å³ per formula unit, relative energy 12.8 kcal/mol
   Mg: 4 O at 1.98–2.07 Å, 2 F at 2.02 Å
   Mn: 3 to 5 O at 1.85–2.54 Å, 1 to 3 F at 1.95–2.49 Å
   O: 3 Mn at 1.85–2.54 Å, 0 to 1 Mg at 1.98–2.07 Å
   F: 3 Mn at 1.95–2.49 Å, 0 to 1 Mg at 2.02 Å

4) P-1, 208.1 Å³ per formula unit, relative energy 7.6 kcal/mol
   Mg: 4 F at 1.94–1.98 Å, 2 O at 2.00 Å
   Mn: 3 to 5 O at 1.80–2.12 Å, 0 to 3 F at 2.07–2.42 Å
   O: 3 Mn at 1.80–2.12 Å, 0 to 1 Mg at 2.00 Å
   F: 1 Mg at 1.94–1.98 Å, 2 to 3 Mn at 2.07–2.42 Å

5) P1, 207.6 Å³ per formula unit, relative energy 0.0 kcal/mol
   Mg: 3 F at 1.94–2.01 Å, 3 O at 2.00–2.04 Å
   Mn: 3 to 5 O at 1.83–2.31 Å, 0 to 3 F at 1.99–2.39 Å
   O: 3 Mn at 1.83–2.31 Å, 0 to 1 Mg at 2.00–2.04 Å
   F: 0 to 1 Mg at 1.94–2.01 Å, 2 to 3 Mn at 1.99–2.39 Å

6) P1, 209.4 Å³ per formula unit, relative energy 23.0 kcal/mol
   Mg: 2 F at 1.94 Å, 4 O at 1.99–2.09 Å
   Mn: 3 to 4 O at 1.75–2.21 Å, 1 to 2 F at 1.95–2.19 Å, 0 to 1 Mn at 2.68 Å
   O: 2 to 3 Mn at 1.75–2.21 Å, 0 to 1 Mg at 1.99–2.09 Å
   F: 0 to 1 Mg at 1.94 Å, 2 to 3 Mn at 1.95–2.19 Å

7) P1, 215.3 Å³ per formula unit, relative energy 50.9 kcal/mol
   Mg: 2 F at 1.95–1.99 Å, 4 O at 1.95–2.14 Å
   Mn: 4 O at 1.79–2.57 Å, 1 to 2 F at 1.93–2.55 Å, 0 to 1 Mn at 2.72–2.74 Å
   O: 3 Mn at 1.79–2.57 Å, 0 to 1 Mg at 1.95–2.14 Å
   F: 2 to 3 Mn at 1.93–2.55 Å, 0 to 1 Mg at 1.95–1.99 Å

8) P1, 212.5 Å³ per formula unit, relative energy 34.4 kcal/mol
   Mg: 4 O at 1.94–2.15 Å, 2 F at 1.95–2.01 Å
   Mn: 3 to 4 O at 1.80–2.32 Å, 1 to 2 F at 1.92–2.55 Å, 0 to 1 Mn at 2.78–2.80 Å
   O: 2 to 3 Mn at 1.80–2.32 Å, 0 to 1 Mg at 1.94–2.15 Å
   F: 0 to 1 Mg at 1.95–2.01 Å, 2 to 3 Mn at 1.92–2.55 Å